Relaxed crystal structures (computed, from a machine-learned potential, ±0.05 eV/atom)

H4NS4
Space group P1 (No. 1), 36 atoms in the conventional cell
Cell: a = 7.471 Å, b = 9.331 Å, c = 10.373 Å, α = 71.64 °, β = 88.71 °, γ = 71.26 °
H ×1 at 0.8426 0.5011 0.0892; neighbours 1 N at 1.04 Å
H ×1 at 0.7618 0.7698 0.4176; neighbours 1 N at 1.02 Å
H ×1 at 0.2153 0.4787 0.8994; neighbours 1 N at 1.03 Å
H ×1 at 0.2022 0.2345 0.6770; neighbours 1 N at 1.04 Å
H ×1 at 0.8601 0.4090 0.9710; neighbours 1 N at 1.04 Å
H ×1 at 0.5546 0.8116 0.4863; neighbours 1 N at 1.02 Å
H ×1 at 0.2205 0.5536 0.0271; neighbours 1 N at 1.04 Å
H ×1 at 0.2179 0.2278 0.5167; neighbours 1 N at 1.02 Å
H ×1 at 0.7043 0.3873 0.0915; neighbours 1 N at 1.04 Å
H ×1 at 0.5641 0.8187 0.3217; neighbours 1 N at 1.03 Å
H ×1 at 0.3598 0.5867 0.8968; neighbours 1 N at 1.03 Å
H ×1 at 0.4004 0.2360 0.5999; neighbours 1 N at 1.03 Å
H ×1 at 0.6676 0.5670 0.9666; neighbours 1 N at 1.03 Å
H ×1 at 0.6095 0.9609 0.3652; neighbours 1 N at 1.04 Å
H ×1 at 0.4039 0.3997 0.0117; neighbours 1 N at 1.03 Å
H ×1 at 0.3462 0.0666 0.6499; neighbours 1 N at 1.04 Å
S ×1 at 0.5951 0.1915 0.2104; neighbours 1 S at 2.03 Å
S ×1 at 0.4996 0.1716 0.8934; neighbours 1 S at 1.92 Å
S ×1 at 0.4499 0.8059 0.7830; neighbours 1 S at 2.03 Å
S ×1 at 0.5310 0.8113 0.1010; neighbours 2 S at 1.95–2.51 Å
S ×1 at 0.8182 0.0347 0.1581; neighbours 2 S at 2.03–2.18 Å
S ×1 at 0.7166 0.9902 0.9844; neighbours 3 S at 1.92–2.51 Å
S ×1 at 0.2016 0.9049 0.8558; neighbours 2 S at 2.03–2.16 Å
S ×1 at 0.2805 0.9641 0.0270; neighbours 2 S at 1.95–2.16 Å
S ×1 at 0.5238 0.5166 0.3672; neighbours 2 S at 2.07–2.08 Å
S ×1 at 0.9959 0.6400 0.1512; neighbours 1 S at 2.04 Å
S ×1 at 0.6429 0.3507 0.5571; neighbours 2 S at 2.08 Å
S ×1 at 0.0520 0.3599 0.8130; neighbours 1 S at 2.05 Å
S ×1 at 0.2557 0.6455 0.4010; neighbours 2 S at 2.05 Å
S ×1 at 0.0597 0.5520 0.3568; neighbours 2 S at 2.04–2.05 Å
S ×1 at 0.6113 0.4972 0.6770; neighbours 2 S at 2.04–2.08 Å
S ×1 at 0.8539 0.5533 0.6784; neighbours 2 S at 2.04 Å
N ×1 at 0.7673 0.4654 0.0297; neighbours 4 H at 1.03 Å
N ×1 at 0.6219 0.8404 0.4000; neighbours 4 H at 1.02–1.04 Å
N ×1 at 0.3014 0.5057 0.9585; neighbours 4 H at 1.03 Å
N ×1 at 0.2912 0.1901 0.6094; neighbours 4 H at 1.02–1.04 Å
Volume 161.9 Å³ per formula unit, formation energy -0.162 eV/atom

H4NS4
Space group P1 (No. 1), 36 atoms in the conventional cell
Cell: a = 6.579 Å, b = 8.541 Å, c = 10.833 Å, α = 82.70 °, β = 76.31 °, γ = 75.02 °
H ×1 at 0.4967 0.8078 0.9567; neighbours 1 N at 1.04 Å
H ×1 at 0.1601 0.9654 0.6326; neighbours 1 N at 1.03 Å
H ×1 at 0.2093 0.0685 0.0370; neighbours 1 N at 1.03 Å
H ×1 at 0.8382 0.2340 0.4412; neighbours 1 N at 1.03 Å
H ×1 at 0.7071 0.8413 0.0069; neighbours 1 N at 1.03 Å
H ×1 at 0.3974 0.8310 0.6240; neighbours 1 N at 1.03 Å
H ×1 at 0.2819 0.2306 0.9525; neighbours 1 N at 1.02 Å
H ×1 at 0.7509 0.0632 0.4769; neighbours 1 N at 1.04 Å
H ×1 at 0.7049 0.6526 0.9792; neighbours 1 N at 1.03 Å
H ×1 at 0.1833 0.7781 0.5922; neighbours 1 N at 1.02 Å
H ×1 at 0.4165 0.1308 0.0686; neighbours 1 N at 1.05 Å
H ×1 at 0.5731 0.2394 0.4629; neighbours 1 N at 1.02 Å
H ×1 at 0.7357 0.7886 0.8566; neighbours 1 N at 1.03 Å
H ×1 at 0.1886 0.8085 0.7422; neighbours 1 N at 1.03 Å
H ×1 at 0.1629 0.2452 0.1044; neighbours 1 N at 1.02 Å
H ×1 at 0.7432 0.1584 0.3326; neighbours 1 N at 1.03 Å
S ×1 at 0.2206 0.6068 0.0547; neighbours 2 S at 2.01–2.05 Å
S ×1 at 0.2278 0.6566 0.3609; neighbours 2 S at 2.00–2.18 Å
S ×1 at 0.6704 0.3609 0.8379; neighbours 2 S at 1.96–2.08 Å
S ×1 at 0.0141 0.4520 0.6449; neighbours 2 S at 1.96–2.01 Å
S ×1 at 0.9648 0.5473 0.1770; neighbours 2 S at 2.01–2.17 Å
S ×1 at 0.9297 0.6454 0.3581; neighbours 2 S at 2.00–2.17 Å
S ×1 at 0.8094 0.3793 0.9747; neighbours 1 S at 1.96 Å
S ×1 at 0.1449 0.4655 0.7864; neighbours 1 S at 1.96 Å
S ×1 at 0.1422 0.2528 0.5461; neighbours 1 S at 2.01 Å
S ×1 at 0.7765 0.1132 0.8137; neighbours 2 S at 2.08–2.10 Å
S ×1 at 0.1840 0.9108 0.2897; neighbours 2 S at 2.00–2.18 Å
S ×1 at 0.1464 0.8306 0.9598; neighbours 1 S at 2.05 Å
S ×1 at 0.7202 0.8729 0.6346; neighbours 1 S at 2.07 Å
S ×1 at 0.5425 0.0807 0.7234; neighbours 2 S at 2.07–2.10 Å
S ×1 at 0.4081 0.0047 0.3302; neighbours 2 S at 2.00–2.06 Å
S ×1 at 0.6596 0.0134 0.1770; neighbours 1 S at 2.06 Å
N ×1 at 0.6616 0.7739 0.9506; neighbours 4 H at 1.03 Å
N ×1 at 0.2323 0.8444 0.6467; neighbours 4 H at 1.02 Å
N ×1 at 0.2680 0.1687 0.0402; neighbours 4 H at 1.02–1.05 Å
N ×1 at 0.7270 0.1768 0.4269; neighbours 4 H at 1.02–1.04 Å
Volume 142.5 Å³ per formula unit, formation energy -0.155 eV/atom

HNS3
Space group P2/c (No. 13), 40 atoms in the conventional cell
Cell: a = 7.928 Å, b = 12.327 Å, c = 8.566 Å, β = 120.38 °
H ×4 at 0.2666 0.4642 0.9029; neighbours 1 N at 1.02 Å
H ×4 at 0.2355 0.0813 0.6244; neighbours 1 N at 1.02 Å
S ×4 at 0.1883 0.3945 0.5342; neighbours 1 N at 1.67 Å, 1 S at 2.05 Å
S ×4 at 0.4214 0.2922 0.6096; neighbours 2 S at 2.05–2.07 Å
S ×4 at 0.3504 0.3908 0.1844; neighbours 1 N at 1.68 Å, 1 S at 2.05 Å
S ×4 at 0.0785 0.8371 0.6838; neighbours 2 S at 2.05 Å
S ×4 at 0.3116 0.9393 0.8261; neighbours 1 N at 1.67 Å, 1 S at 2.05 Å
S ×4 at 0.1500 0.1548 0.8256; neighbours 1 N at 1.68 Å, 1 S at 2.05 Å
N ×4 at 0.2522 0.4800 0.0120; neighbours 1 H at 1.02 Å, 2 S at 1.67–1.68 Å
N ×4 at 0.2500 0.0655 0.7470; neighbours 1 H at 1.02 Å, 2 S at 1.67–1.68 Å
Volume 90.3 Å³ per formula unit, formation energy 0.117 eV/atom

H36SbN11S4
Space group P2_1 (No. 4), 104 atoms in the conventional cell
Cell: a = 8.397 Å, b = 13.138 Å, c = 9.230 Å, β = 101.55 °
Sb ×2 at 0.7755 0.8731 0.1753; neighbours 4 S at 2.32–2.34 Å
H ×2 at 0.3679 0.9034 0.6697; neighbours 1 N at 1.02 Å
H ×2 at 0.2760 0.9006 0.4961; neighbours 1 N at 1.02 Å
H ×2 at 0.2631 0.8045 0.6027; neighbours 1 N at 1.02 Å
H ×2 at 0.1414 0.8429 0.8901; neighbours 1 N at 1.04 Å
H ×2 at 0.0550 0.7547 0.7650; neighbours 1 N at 1.04 Å
H ×2 at 0.0720 0.7283 0.9456; neighbours 1 N at 1.05 Å
H ×2 at 0.9418 0.8198 0.8682; neighbours 1 N at 1.03 Å
H ×2 at 0.3512 0.7119 0.2906; neighbours 1 N at 1.04 Å
H ×2 at 0.3433 0.7488 0.1160; neighbours 1 N at 1.05 Å
H ×2 at 0.2218 0.8080 0.2207; neighbours 1 N at 1.03 Å
H ×2 at 0.4216 0.8289 0.2552; neighbours 1 N at 1.03 Å
H ×2 at 0.3787 0.0944 0.2181; neighbours 1 N at 1.02 Å
H ×2 at 0.1826 0.0872 0.2062; neighbours 1 N at 1.02 Å
H ×2 at 0.2611 0.1784 0.1190; neighbours 1 N at 1.02 Å
H ×2 at 0.2683 0.0247 0.8793; neighbours 1 N at 1.02 Å
H ×2 at 0.2723 0.9689 0.0357; neighbours 1 N at 1.02 Å
H ×2 at 0.4065 0.9390 0.9391; neighbours 1 N at 1.02 Å
H ×2 at 0.0153 0.5576 0.9933; neighbours 1 N at 1.02 Å
H ×2 at 0.1652 0.5853 0.1241; neighbours 1 N at 1.01 Å
H ×2 at 0.9837 0.6309 0.1299; neighbours 1 N at 1.02 Å
H ×2 at 0.3653 0.6343 0.8929; neighbours 1 N at 1.02 Å
H ×2 at 0.5166 0.6633 0.0267; neighbours 1 N at 1.02 Å
H ×2 at 0.4576 0.7453 0.8982; neighbours 1 N at 1.02 Å
H ×2 at 0.7651 0.8500 0.5971; neighbours 1 N at 1.04 Å
H ×2 at 0.5634 0.8200 0.5616; neighbours 1 N at 1.03 Å
H ×2 at 0.7001 0.7336 0.6465; neighbours 1 N at 1.05 Å
H ×2 at 0.6933 0.7654 0.4667; neighbours 1 N at 1.03 Å
H ×2 at 0.8757 0.0171 0.6101; neighbours 1 N at 1.01 Å
H ×2 at 0.9753 0.9434 0.5192; neighbours 1 N at 1.02 Å
H ×2 at 0.0359 0.9584 0.6975; neighbours 1 N at 1.02 Å
H ×2 at 0.5399 0.5979 0.3648; neighbours 1 N at 1.02 Å
H ×2 at 0.3915 0.5256 0.2829; neighbours 1 N at 1.02 Å
H ×2 at 0.4182 0.5443 0.4614; neighbours 1 N at 1.02 Å
H ×2 at 0.9821 0.1067 0.3686; neighbours 1 N at 1.02 Å
H ×2 at 0.8138 0.1418 0.4087; neighbours 1 N at 1.02 Å
H ×2 at 0.9854 0.1885 0.5024; neighbours 1 N at 1.02 Å
S ×2 at 0.6952 0.8859 0.9199; neighbours 1 Sb at 2.32 Å
S ×2 at 0.0410 0.9322 0.2483; neighbours 1 Sb at 2.33 Å
S ×2 at 0.6015 0.9675 0.2897; neighbours 1 Sb at 2.32 Å
S ×2 at 0.7668 0.7037 0.2526; neighbours 1 Sb at 2.34 Å
N ×2 at 0.3416 0.8579 0.5791; neighbours 3 H at 1.02 Å
N ×2 at 0.0528 0.7868 0.8672; neighbours 4 H at 1.03–1.05 Å
N ×2 at 0.3330 0.7746 0.2212; neighbours 4 H at 1.03–1.05 Å
N ×2 at 0.2766 0.1370 0.2138; neighbours 3 H at 1.02 Å
N ×2 at 0.2861 0.9556 0.9304; neighbours 3 H at 1.02 Å
N ×2 at 0.0627 0.6155 0.0620; neighbours 3 H at 1.01 Å
N ×2 at 0.4147 0.6921 0.9607; neighbours 3 H at 1.02 Å
N ×2 at 0.6800 0.7925 0.5683; neighbours 4 H at 1.03–1.05 Å
N ×2 at 0.9356 0.9496 0.6163; neighbours 3 H at 1.01 Å
N ×2 at 0.4221 0.5791 0.3636; neighbours 3 H at 1.02 Å
N ×2 at 0.9246 0.1691 0.3991; neighbours 3 H at 1.02 Å
Volume 498.8 Å³ per formula unit, formation energy -0.330 eV/atom